Relaxed crystal structures (calculated, machine-learned potential, ±0.03 eV per atom)

### Li2TmCPO7
Space group P2_1/m (No. 11), 24 atoms in the conventional cell
Cell: a = 4.662 Å, b = 6.591 Å, c = 9.343 Å, β = 96.87 °
Li ×4 at 0.7057 0.9992 0.3310; neighbours 4 O at 1.97–2.16 Å
Tm ×2 at 0.2431 0.2500 0.1285; neighbours 7 O at 2.19–2.52 Å
P ×2 at 0.2441 0.7500 0.1099; neighbours 4 O at 1.52–1.55 Å
C ×2 at 0.2226 0.2500 0.4249; neighbours 3 O at 1.26–1.31 Å
O ×2 at 0.8089 0.7500 0.4428; neighbours 1 C at 1.26 Å, 2 Li at 1.97 Å
O ×2 at 0.4718 0.2500 0.3788; neighbours 1 C at 1.29 Å, 2 Li at 2.06 Å, 1 Tm at 2.45 Å
O ×2 at 0.0010 0.2500 0.3252; neighbours 1 C at 1.31 Å, 2 Li at 2.16 Å, 1 Tm at 2.27 Å
O ×4 at 0.3721 0.9392 0.1866; neighbours 1 P at 1.52 Å, 1 Li at 1.97 Å, 1 Tm at 2.19 Å
O ×2 at 0.7060 0.2500 0.0516; neighbours 1 P at 1.55 Å, 2 Tm at 2.35–2.52 Å
O ×2 at 0.9133 0.7500 0.1042; neighbours 1 P at 1.54 Å, 1 Tm at 2.21 Å
Volume 142.5 Å³ per formula unit, formation energy -31.89 eV per formula unit

### Li3VCPO7
Space group P1 (No. 1), 52 atoms in the conventional cell
Cell: a = 6.500 Å, b = 8.382 Å, c = 9.777 Å, α = 94.42 °, β = 91.46 °, γ = 94.47 °
Li ×1 at 0.7418 0.9058 0.3825; neighbours 4 O at 1.90–2.36 Å
Li ×1 at 0.7301 0.9058 0.8897; neighbours 3 O at 1.91–1.99 Å
Li ×1 at 0.5552 0.7057 0.1171; neighbours 5 O at 2.01–2.37 Å
Li ×1 at 0.9541 0.7244 0.6389; neighbours 4 O at 1.99–2.40 Å
Li ×1 at 0.5035 0.7278 0.6880; neighbours 5 O at 1.93–2.19 Å
Li ×1 at 0.2506 0.6302 0.8796; neighbours 5 O at 1.95–2.13 Å
Li ×1 at 0.4326 0.3056 0.3791; neighbours 4 O at 1.97–2.07 Å
Li ×1 at 0.0167 0.2669 0.3662; neighbours 4 O at 1.92–2.08 Å
Li ×1 at 0.4339 0.2942 0.8847; neighbours 4 O at 1.92–2.19 Å
Li ×1 at 0.0230 0.2591 0.8639; neighbours 4 O at 1.98–2.12 Å
Li ×1 at 0.2504 0.1157 0.1131; neighbours 4 O at 1.89–2.21 Å
Li ×1 at 0.3076 0.0813 0.6323; neighbours 3 O at 1.87–1.97 Å
V ×1 at 0.0349 0.7479 0.1039; neighbours 6 O at 2.04–2.23 Å
V ×1 at 0.2561 0.6765 0.4050; neighbours 6 O at 2.08–2.22 Å
V ×1 at 0.7508 0.3321 0.1020; neighbours 6 O at 2.08–2.20 Å
V ×1 at 0.7421 0.3268 0.5934; neighbours 6 O at 2.06–2.21 Å
P ×1 at 0.7565 0.5938 0.3520; neighbours 4 O at 1.52–1.57 Å
P ×1 at 0.7398 0.5787 0.8553; neighbours 4 O at 1.52–1.55 Å
P ×1 at 0.2459 0.4212 0.1398; neighbours 4 O at 1.53 Å
P ×1 at 0.2492 0.4063 0.6337; neighbours 4 O at 1.53–1.55 Å
C ×1 at 0.2488 0.9712 0.3535; neighbours 3 O at 1.27–1.29 Å
C ×1 at 0.2349 0.9531 0.8647; neighbours 3 O at 1.27–1.30 Å
C ×1 at 0.7653 0.0388 0.1482; neighbours 3 O at 1.28 Å
C ×1 at 0.7644 0.0367 0.6549; neighbours 3 O at 1.28 Å
O ×1 at 0.2740 0.9353 0.4771; neighbours 1 C at 1.28 Å, 1 Li at 1.87 Å, 1 V at 2.22 Å
O ×1 at 0.7847 0.8908 0.1701; neighbours 1 C at 1.29 Å, 2 Li at 2.09 Å, 1 V at 2.18 Å
O ×1 at 0.1989 0.9299 0.9913; neighbours 1 C at 1.29 Å, 1 Li at 1.89 Å, 1 V at 2.18 Å
O ×1 at 0.2315 0.8505 0.2621; neighbours 1 C at 1.29 Å, 2 V at 2.07–2.11 Å
O ×1 at 0.7573 0.8925 0.6915; neighbours 1 C at 1.28 Å, 3 Li at 1.95–2.06 Å
O ×1 at 0.2506 0.8381 0.7739; neighbours 1 C at 1.27 Å, 3 Li at 2.09–2.40 Å
O ×1 at 0.9345 0.6896 0.4356; neighbours 1 P at 1.54 Å, 2 Li at 1.99–2.36 Å, 1 V at 2.13 Å
O ×1 at 0.5723 0.6981 0.3585; neighbours 1 P at 1.54 Å, 2 Li at 1.98–2.37 Å, 1 V at 2.11 Å
O ×1 at 0.9469 0.6604 0.9089; neighbours 1 P at 1.52 Å, 1 Li at 2.03 Å, 1 V at 2.04 Å
O ×1 at 0.5738 0.6937 0.8976; neighbours 1 P at 1.55 Å, 4 Li at 1.99–2.15 Å
O ×1 at 0.2766 0.5866 0.0836; neighbours 1 P at 1.53 Å, 2 Li at 2.01–2.06 Å, 1 V at 2.15 Å
O ×1 at 0.8148 0.5732 0.1975; neighbours 1 P at 1.57 Å, 2 V at 2.16–2.23 Å, 1 Li at 2.25 Å
O ×1 at 0.2992 0.5769 0.5916; neighbours 1 P at 1.53 Å, 1 Li at 1.93 Å, 1 V at 2.08 Å
O ×1 at 0.7432 0.5594 0.6975; neighbours 1 P at 1.54 Å, 2 Li at 2.00–2.19 Å, 1 V at 2.13 Å
O ×1 at 0.2196 0.4407 0.2963; neighbours 1 P at 1.54 Å, 2 Li at 2.05 Å, 1 V at 2.16 Å
O ×1 at 0.7041 0.4273 0.4007; neighbours 1 P at 1.52 Å, 1 Li at 1.97 Å, 1 V at 2.14 Å
O ×1 at 0.2306 0.4138 0.7898; neighbours 1 P at 1.53 Å, 3 Li at 1.95–1.99 Å
O ×1 at 0.6970 0.4149 0.9106; neighbours 1 P at 1.52 Å, 1 Li at 1.92 Å, 1 V at 2.08 Å
O ×1 at 0.0636 0.3157 0.0693; neighbours 1 P at 1.54 Å, 2 Li at 2.03–2.21 Å, 1 V at 2.08 Å
O ×1 at 0.4292 0.3197 0.1089; neighbours 1 P at 1.54 Å, 2 Li at 2.00–2.19 Å, 1 V at 2.09 Å
O ×1 at 0.4189 0.2945 0.5897; neighbours 1 P at 1.55 Å, 2 Li at 1.95–2.07 Å, 1 V at 2.10 Å
O ×1 at 0.0532 0.3284 0.5593; neighbours 1 P at 1.53 Å, 1 Li at 1.92 Å, 1 V at 2.06 Å
O ×1 at 0.7873 0.1481 0.2472; neighbours 1 C at 1.28 Å, 1 Li at 2.02 Å, 1 V at 2.20 Å
O ×1 at 0.2444 0.1134 0.3170; neighbours 1 C at 1.27 Å, 3 Li at 1.99–2.08 Å
O ×1 at 0.7902 0.1568 0.7450; neighbours 1 C at 1.28 Å, 1 Li at 1.98 Å, 1 V at 2.17 Å
O ×1 at 0.7203 0.0792 0.0281; neighbours 1 C at 1.28 Å, 1 Li at 1.91 Å, 1 V at 2.18 Å
O ×1 at 0.2568 0.0995 0.8304; neighbours 1 C at 1.30 Å, 3 Li at 1.95–2.12 Å
O ×1 at 0.7384 0.0673 0.5294; neighbours 1 C at 1.28 Å, 1 Li at 1.90 Å, 1 V at 2.21 Å
Volume 132.3 Å³ per formula unit, formation energy -30.14 eV per formula unit

### Li3VCPO7
Space group P1 (No. 1), 52 atoms in the conventional cell
Cell: a = 4.890 Å, b = 8.376 Å, c = 13.071 Å, α = 97.57 °, β = 92.03 °, γ = 94.11 °
Li ×1 at 0.2657 0.0760 0.1410; neighbours 4 O at 1.89–2.29 Å
Li ×1 at 0.2548 0.0844 0.6594; neighbours 4 O at 1.93–2.42 Å
Li ×1 at 0.7416 0.2566 0.5114; neighbours 4 O at 1.96–2.08 Å
Li ×1 at 0.7856 0.3042 0.2049; neighbours 4 O at 1.91–2.19 Å
Li ×1 at 0.7855 0.3036 0.7143; neighbours 4 O at 1.93–2.03 Å
Li ×1 at 0.2162 0.3628 0.8649; neighbours 5 O at 1.95–2.13 Å
Li ×1 at 0.2559 0.7441 0.9910; neighbours 4 O at 1.94–2.05 Å
Li ×1 at 0.2381 0.7010 0.2948; neighbours 4 O at 1.91–2.16 Å
Li ×1 at 0.2727 0.7366 0.5015; neighbours 4 O at 1.96–2.13 Å
Li ×1 at 0.2105 0.6910 0.7899; neighbours 4 O at 1.93–2.03 Å
Li ×1 at 0.7670 0.9258 0.3627; neighbours 4 O at 1.90–2.34 Å
Li ×1 at 0.6986 0.8927 0.8478; neighbours 3 O at 1.85–1.95 Å
V ×1 at 0.7518 0.2490 0.9734; neighbours 6 O at 2.04–2.31 Å
V ×1 at 0.2163 0.3304 0.3675; neighbours 6 O at 2.07–2.19 Å
V ×1 at 0.8081 0.6721 0.1313; neighbours 6 O at 2.06–2.21 Å
V ×1 at 0.7984 0.6658 0.6303; neighbours 6 O at 2.09–2.21 Å
P ×1 at 0.2891 0.4154 0.1217; neighbours 4 O at 1.51–1.56 Å
P ×1 at 0.2762 0.4109 0.6227; neighbours 4 O at 1.53–1.55 Å
P ×1 at 0.7345 0.5916 0.3750; neighbours 4 O at 1.53–1.55 Å
P ×1 at 0.7153 0.5795 0.8798; neighbours 4 O at 1.52–1.55 Å
C ×1 at 0.3157 0.0383 0.3804; neighbours 3 O at 1.28 Å
C ×1 at 0.2248 0.0367 0.8841; neighbours 3 O at 1.28 Å
C ×1 at 0.7042 0.9628 0.6287; neighbours 3 O at 1.28 Å
C ×1 at 0.7146 0.9639 0.1122; neighbours 3 O at 1.27–1.29 Å
O ×1 at 0.9674 0.0562 0.8920; neighbours 1 C at 1.29 Å, 1 Li at 1.85 Å, 1 V at 2.17 Å
O ×1 at 0.0735 0.0763 0.3586; neighbours 1 C at 1.28 Å, 1 Li at 1.90 Å, 1 V at 2.18 Å
O ×1 at 0.6620 0.1099 0.1008; neighbours 1 C at 1.29 Å, 2 Li at 2.02–2.04 Å, 1 V at 2.19 Å
O ×1 at 0.6478 0.1080 0.6228; neighbours 1 C at 1.28 Å, 3 Li at 1.96–2.08 Å
O ×1 at 0.5114 0.1519 0.3889; neighbours 1 C at 1.29 Å, 2 Li at 1.99–2.34 Å, 1 V at 2.19 Å
O ×1 at 0.3960 0.1564 0.8769; neighbours 1 C at 1.28 Å, 1 Li at 2.02 Å, 1 V at 2.15 Å
O ×1 at 0.1328 0.3277 0.5218; neighbours 1 P at 1.53 Å, 1 Li at 1.96 Å, 1 V at 2.07 Å
O ×1 at 0.1397 0.3414 0.0218; neighbours 1 P at 1.51 Å, 1 V at 2.04 Å, 1 Li at 2.13 Å
O ×1 at 0.2324 0.2983 0.2025; neighbours 1 P at 1.55 Å, 2 Li at 1.95–2.19 Å, 1 V at 2.14 Å
O ×1 at 0.1961 0.3071 0.7070; neighbours 1 P at 1.53 Å, 3 Li at 1.93–2.05 Å
O ×1 at 0.8391 0.4271 0.3391; neighbours 1 P at 1.53 Å, 1 Li at 1.91 Å, 1 V at 2.11 Å
O ×1 at 0.8000 0.4052 0.8558; neighbours 1 P at 1.54 Å, 2 Li at 1.93–2.09 Å, 1 V at 2.15 Å
O ×1 at 0.5921 0.4259 0.6129; neighbours 1 P at 1.55 Å, 2 Li at 2.01–2.03 Å, 1 V at 2.16 Å
O ×1 at 0.6032 0.4301 0.1042; neighbours 1 P at 1.56 Å, 1 Li at 2.01 Å, 2 V at 2.18–2.31 Å
O ×1 at 0.4218 0.5698 0.3877; neighbours 1 P at 1.54 Å, 2 Li at 1.98–2.09 Å, 1 V at 2.16 Å
O ×1 at 0.4051 0.5776 0.8907; neighbours 1 P at 1.53 Å, 3 Li at 1.95–1.98 Å
O ×1 at 0.1961 0.5823 0.1597; neighbours 1 P at 1.53 Å, 1 Li at 1.91 Å, 1 V at 2.13 Å
O ×1 at 0.1863 0.5824 0.6497; neighbours 1 P at 1.53 Å, 1 Li at 1.93 Å, 1 V at 2.09 Å
O ×1 at 0.8793 0.6749 0.4753; neighbours 1 P at 1.53 Å, 1 Li at 1.96 Å, 1 V at 2.09 Å
O ×1 at 0.7979 0.7077 0.2942; neighbours 1 P at 1.55 Å, 2 Li at 1.94–2.16 Å, 1 V at 2.11 Å
O ×1 at 0.7955 0.6799 0.7927; neighbours 1 P at 1.55 Å, 2 Li at 1.93–2.03 Å, 1 V at 2.11 Å
O ×1 at 0.8714 0.6672 0.9764; neighbours 1 P at 1.52 Å, 1 Li at 1.94 Å, 1 V at 2.06 Å
O ×1 at 0.5152 0.8549 0.1087; neighbours 1 C at 1.28 Å, 2 Li at 2.04–2.29 Å, 1 V at 2.21 Å
O ×1 at 0.5102 0.8487 0.6193; neighbours 1 C at 1.29 Å, 2 Li at 1.98–2.42 Å, 1 V at 2.17 Å
O ×1 at 0.3693 0.8938 0.3899; neighbours 1 C at 1.28 Å, 3 Li at 1.96–2.13 Å
O ×1 at 0.3124 0.8945 0.8806; neighbours 1 C at 1.29 Å, 3 Li at 1.95–2.05 Å
O ×1 at 0.9562 0.9256 0.1316; neighbours 1 C at 1.27 Å, 1 Li at 1.89 Å, 1 V at 2.19 Å
O ×1 at 0.9483 0.9241 0.6476; neighbours 1 C at 1.28 Å, 1 Li at 1.93 Å, 1 V at 2.21 Å
Volume 132.2 Å³ per formula unit, formation energy -30.17 eV per formula unit

### Li3VCPO7
Space group P2_1/m (No. 11), 26 atoms in the conventional cell
Cell: a = 4.878 Å, b = 6.474 Å, c = 8.385 Å, β = 96.41 °
Li ×2 at 0.6980 0.7500 0.1039; neighbours 4 O at 1.87–2.08 Å
Li ×4 at 0.7669 0.0229 0.7236; neighbours 5 O at 2.09–2.22 Å
V ×2 at 0.7093 0.2500 0.3259; neighbours 6 O at 2.06–2.18 Å
P ×2 at 0.7687 0.7500 0.4088; neighbours 4 O at 1.52–1.55 Å
C ×2 at 0.8334 0.2500 0.0375; neighbours 3 O at 1.28 Å
O ×2 at 0.9804 0.7500 0.8403; neighbours 1 C at 1.29 Å, 1 V at 2.17 Å, 2 Li at 2.22 Å
O ×2 at 0.5816 0.2500 0.0678; neighbours 1 C at 1.28 Å, 1 Li at 1.87 Å, 1 V at 2.18 Å
O ×2 at 0.3336 0.2500 0.4265; neighbours 1 P at 1.52 Å, 1 V at 2.10 Å, 2 Li at 2.19 Å
O ×2 at 0.0874 0.7500 0.4317; neighbours 1 P at 1.55 Å, 2 Li at 2.14 Å, 1 V at 2.16 Å
O ×2 at 0.8990 0.2500 0.8941; neighbours 1 C at 1.28 Å, 3 Li at 1.96–2.10 Å
O ×4 at 0.3389 0.4341 0.6962; neighbours 1 P at 1.54 Å, 1 V at 2.06 Å, 2 Li at 2.08 Å
Volume 131.6 Å³ per formula unit, formation energy -30.22 eV per formula unit

### LiVCPO7
Space group P2_1 (No. 4), 22 atoms in the conventional cell
Cell: a = 5.169 Å, b = 6.151 Å, c = 8.348 Å, β = 93.49 °
Li ×2 at 0.7641 0.0401 0.1992; neighbours 4 O at 1.90–2.14 Å
V ×2 at 0.2063 0.2605 0.3249; neighbours 6 O at 1.76–1.97 Å, 1 C at 2.36 Å
P ×2 at 0.2815 0.7525 0.4377; neighbours 4 O at 1.51–1.57 Å
C ×2 at 0.2716 0.2410 0.0477; neighbours 3 O at 1.21–1.33 Å, 1 V at 2.36 Å
O ×2 at 0.2104 0.5471 0.3323; neighbours 1 P at 1.57 Å, 1 V at 1.76 Å
O ×2 at 0.0430 0.2342 0.1122; neighbours 1 C at 1.33 Å, 1 V at 1.93 Å, 1 Li at 2.04 Å
O ×2 at 0.5432 0.7237 0.8354; neighbours 1 C at 1.33 Å, 1 V at 1.93 Å, 1 Li at 1.96 Å
O ×2 at 0.8074 0.4433 0.6652; neighbours 1 P at 1.51 Å, 1 V at 1.95 Å
O ×2 at 0.8596 0.2333 0.4082; neighbours 1 P at 1.52 Å, 1 V at 1.97 Å, 1 Li at 2.14 Å
O ×2 at 0.5727 0.7502 0.4753; neighbours 1 P at 1.52 Å, 1 V at 1.96 Å
O ×2 at 0.3068 0.2710 0.9072; neighbours 1 C at 1.21 Å, 1 Li at 1.90 Å
Volume 132.5 Å³ per formula unit, formation energy -24.10 eV per formula unit

### Li3VCPO7
Space group P1 (No. 1), 52 atoms in the conventional cell
Cell: a = 6.496 Å, b = 8.431 Å, c = 9.646 Å, α = 96.28 °, β = 91.23 °, γ = 91.71 °
Li ×1 at 0.6296 0.0803 0.5922; neighbours 4 O at 1.92–2.04 Å
Li ×1 at 0.7610 0.0990 0.1011; neighbours 4 O at 1.88–2.24 Å
Li ×1 at 0.5033 0.2773 0.8548; neighbours 5 O at 2.03–2.21 Å
Li ×1 at 0.9809 0.2817 0.3855; neighbours 4 O at 2.02–2.21 Å
Li ×1 at 0.5169 0.2812 0.3681; neighbours 5 O at 1.95–2.30 Å
Li ×1 at 0.2706 0.3758 0.6065; neighbours 5 O at 1.93–2.46 Å
Li ×1 at 0.4970 0.7182 0.6184; neighbours 4 O at 1.88–2.20 Å
Li ×1 at 0.0473 0.7097 0.6224; neighbours 4 O at 1.91–2.06 Å
Li ×1 at 0.4742 0.7331 0.1450; neighbours 4 O at 1.91–2.13 Å
Li ×1 at 0.0414 0.7125 0.1333; neighbours 5 O at 2.02–2.39 Å
Li ×1 at 0.1069 0.9210 0.9087; neighbours 4 O at 1.87–2.06 Å
Li ×1 at 0.2678 0.8863 0.4063; neighbours 4 O at 1.85–2.12 Å
V ×1 at 0.9822 0.2767 0.8354; neighbours 6 O at 2.12–2.28 Å
V ×1 at 0.2566 0.3216 0.0964; neighbours 6 O at 2.07–2.19 Å
V ×1 at 0.7494 0.6784 0.8994; neighbours 6 O at 2.04–2.23 Å
V ×1 at 0.7628 0.6703 0.3900; neighbours 6 O at 2.07–2.19 Å
P ×1 at 0.7564 0.4133 0.6361; neighbours 4 O at 1.52–1.57 Å
P ×1 at 0.7648 0.4057 0.1288; neighbours 4 O at 1.51–1.56 Å
P ×1 at 0.2615 0.6041 0.8673; neighbours 4 O at 1.52–1.55 Å
P ×1 at 0.2537 0.5821 0.3596; neighbours 4 O at 1.51–1.54 Å
C ×1 at 0.2350 0.0253 0.6802; neighbours 3 O at 1.27–1.30 Å
C ×1 at 0.2644 0.0368 0.1683; neighbours 3 O at 1.28 Å
C ×1 at 0.7284 0.9658 0.8289; neighbours 3 O at 1.26–1.30 Å
C ×1 at 0.7606 0.9600 0.3337; neighbours 3 O at 1.28–1.30 Å
O ×1 at 0.3486 0.0006 0.5741; neighbours 1 C at 1.28 Å, 2 Li at 1.85–1.92 Å
O ×1 at 0.7239 0.1076 0.7919; neighbours 1 C at 1.29 Å, 2 Li at 2.00–2.11 Å, 1 V at 2.17 Å
O ×1 at 0.2520 0.0640 0.0402; neighbours 1 C at 1.28 Å, 1 Li at 1.87 Å, 1 V at 2.18 Å
O ×1 at 0.2525 0.1604 0.7590; neighbours 1 C at 1.30 Å, 2 Li at 2.03–2.46 Å, 1 V at 2.14 Å
O ×1 at 0.7693 0.1039 0.3033; neighbours 1 C at 1.28 Å, 3 Li at 1.95–2.30 Å
O ×1 at 0.2813 0.1605 0.2595; neighbours 1 C at 1.29 Å, 1 Li at 2.02 Å, 1 V at 2.19 Å
O ×1 at 0.9560 0.3199 0.6146; neighbours 1 P at 1.54 Å, 2 Li at 2.09–2.21 Å, 1 V at 2.20 Å
O ×1 at 0.5745 0.3133 0.5686; neighbours 1 P at 1.52 Å, 3 Li at 1.95–2.09 Å
O ×1 at 0.9383 0.2950 0.0702; neighbours 1 P at 1.56 Å, 1 Li at 2.04 Å, 2 V at 2.08–2.28 Å
O ×1 at 0.5711 0.3100 0.0708; neighbours 1 P at 1.54 Å, 1 V at 2.07 Å, 2 Li at 2.11–2.24 Å
O ×1 at 0.2373 0.4300 0.9038; neighbours 1 P at 1.55 Å, 2 V at 2.12–2.16 Å, 1 Li at 2.21 Å
O ×1 at 0.7301 0.4363 0.7984; neighbours 1 P at 1.57 Å, 1 Li at 2.08 Å, 2 V at 2.16–2.20 Å
O ×1 at 0.2379 0.4226 0.4162; neighbours 1 P at 1.51 Å, 3 Li at 1.93–2.23 Å
O ×1 at 0.7683 0.4244 0.2899; neighbours 1 P at 1.54 Å, 2 Li at 2.12–2.20 Å, 1 V at 2.19 Å
O ×1 at 0.2821 0.5975 0.7087; neighbours 1 P at 1.53 Å, 3 Li at 1.98–2.03 Å
O ×1 at 0.7753 0.5788 0.5859; neighbours 1 P at 1.53 Å, 2 Li at 2.06–2.20 Å, 1 V at 2.12 Å
O ×1 at 0.2528 0.5599 0.1985; neighbours 1 P at 1.54 Å, 2 Li at 2.05–2.13 Å, 1 V at 2.14 Å
O ×1 at 0.7883 0.5709 0.0825; neighbours 1 P at 1.51 Å, 1 Li at 2.02 Å, 1 V at 2.09 Å
O ×1 at 0.0712 0.6971 0.9156; neighbours 1 P at 1.54 Å, 2 Li at 1.90–2.10 Å, 1 V at 2.09 Å
O ×1 at 0.4447 0.6881 0.9471; neighbours 1 P at 1.52 Å, 1 Li at 1.91 Å, 1 V at 2.04 Å
O ×1 at 0.4479 0.6816 0.4125; neighbours 1 P at 1.54 Å, 2 Li at 1.99–2.12 Å, 1 V at 2.07 Å
O ×1 at 0.0803 0.6943 0.4097; neighbours 1 P at 1.54 Å, 2 Li at 2.00–2.06 Å, 1 V at 2.07 Å
O ×1 at 0.6683 0.8441 0.7487; neighbours 1 C at 1.26 Å, 1 Li at 1.88 Å, 1 V at 2.19 Å
O ×1 at 0.1066 0.9194 0.7121; neighbours 1 C at 1.27 Å, 2 Li at 1.90 Å
O ×1 at 0.7488 0.8408 0.2362; neighbours 1 C at 1.30 Å, 2 Li at 2.11–2.39 Å, 1 V at 2.18 Å
O ×1 at 0.7995 0.9413 0.9510; neighbours 1 C at 1.30 Å, 2 Li at 1.88–2.06 Å, 1 V at 2.23 Å
O ×1 at 0.2573 0.8956 0.2049; neighbours 1 C at 1.28 Å, 3 Li at 1.95–2.10 Å
O ×1 at 0.7632 0.9260 0.4597; neighbours 1 C at 1.28 Å, 1 Li at 1.96 Å, 1 V at 2.19 Å
Volume 131.2 Å³ per formula unit, formation energy -30.16 eV per formula unit

### LiVCPO7
Space group P2_1/m (No. 11), 22 atoms in the conventional cell
Cell: a = 5.046 Å, b = 6.277 Å, c = 8.253 Å, β = 95.13 °
Li ×2 at 0.1586 0.7500 0.6013; neighbours 4 O at 1.92–2.08 Å
V ×2 at 0.2090 0.2500 0.8227; neighbours 6 O at 1.81–2.01 Å, 1 C at 2.40 Å
P ×2 at 0.2578 0.7500 0.9203; neighbours 4 O at 1.51–1.54 Å
C ×2 at 0.3743 0.2500 0.5587; neighbours 3 O at 1.22–1.32 Å, 1 V at 2.40 Å
O ×2 at 0.1175 0.2500 0.5803; neighbours 1 C at 1.32 Å, 1 Li at 1.95 Å, 1 V at 2.01 Å
O ×2 at 0.5326 0.7500 0.5728; neighbours 1 C at 1.22 Å, 1 Li at 1.92 Å
O ×2 at 0.5142 0.2500 0.7004; neighbours 1 C at 1.31 Å, 1 V at 1.92 Å
O ×2 at 0.9206 0.2500 0.9373; neighbours 1 P at 1.54 Å, 1 V at 1.81 Å
O ×2 at 0.5453 0.7500 0.9904; neighbours 1 P at 1.51 Å, 1 V at 1.89 Å
O ×4 at 0.1913 0.9402 0.8085; neighbours 1 P at 1.53 Å, 1 V at 1.95 Å, 1 Li at 2.08 Å
Volume 130.2 Å³ per formula unit, formation energy -24.20 eV per formula unit

### Li3WCPO7
Space group P-1 (No. 2), 26 atoms in the conventional cell
Cell: a = 5.252 Å, b = 6.498 Å, c = 8.495 Å, α = 96.68 °, β = 96.74 °, γ = 96.55 °
Li ×2 at 0.8126 0.9616 0.7493; neighbours 3 O at 1.91–1.96 Å
Li ×2 at 0.6073 0.3502 0.0615; neighbours 4 O at 1.88–2.19 Å
Li ×2 at 0.8902 0.5315 0.7328; neighbours 5 O at 1.94–2.48 Å
P ×2 at 0.7508 0.2546 0.3957; neighbours 4 O at 1.52–1.55 Å
W ×2 at 0.6361 0.7459 0.3213; neighbours 5 O at 2.10–2.78 Å
C ×2 at 0.9470 0.7443 0.0355; neighbours 3 O at 1.26–1.30 Å
O ×2 at 0.3052 0.6758 0.4344; neighbours 1 P at 1.53 Å, 1 Li at 1.94 Å, 1 W at 2.11 Å
O ×2 at 0.7588 0.6186 0.9506; neighbours 1 C at 1.29 Å, 3 Li at 1.95–2.19 Å
O ×2 at 0.0539 0.2101 0.8114; neighbours 1 C at 1.30 Å, 2 Li at 1.92–2.48 Å, 1 W at 2.10 Å
O ×2 at 0.2927 0.5686 0.7088; neighbours 1 P at 1.55 Å, 2 Li at 1.95–2.14 Å, 1 W at 2.11 Å
O ×2 at 0.4416 0.9392 0.6779; neighbours 1 P at 1.54 Å, 1 Li at 1.96 Å, 1 W at 2.13 Å
O ×2 at 0.0323 0.2196 0.3945; neighbours 1 P at 1.52 Å, 2 Li at 1.91–2.08 Å, 1 W at 2.78 Å
O ×2 at 0.1365 0.8221 0.9746; neighbours 1 C at 1.26 Å, 1 Li at 1.88 Å
Volume 141.8 Å³ per formula unit, formation energy -24.74 eV per formula unit